## Relaxed crystal structures (computed, machine-learned potential, ±0.07 eV/atom)

### KSrBiHfO6
Space group F-43m (No. 216), 40 atoms in the conventional cell
Cell: a = 8.218 Å
K ×4 at 0.0000 0.0000 0.0000; neighbours 12 O at 2.91 Å
Sr ×4 at 0.0000 0.5000 0.0000; neighbours 12 O at 2.91 Å
Hf ×4 at 0.2500 0.2500 0.2500; neighbours 6 O at 2.05 Å
Bi ×4 at 0.2500 0.7500 0.2500; neighbours 6 O at 2.06 Å
O ×24 at 0.0001 0.2500 0.2500; neighbours 1 Hf at 2.05 Å, 1 Bi at 2.06 Å, 2 Sr at 2.91 Å, 2 K at 2.91 Å
Volume 138.8 Å³ per formula unit, formation energy −2.487 eV/atom
Same arrangement of atoms: NaSrCeSbO6, NaInNbWO6, BaSrInBiO6, BaCaNbWO6

### Na2MnHPO3F4
Space group P2_1/m (No. 11), 24 atoms in the conventional cell
Cell: a = 5.700 Å, b = 7.702 Å, c = 6.920 Å, β = 108.12 °
Na ×2 at 0.5000 0.0000 0.5000; neighbours 4 F at 2.21–2.53 Å, 2 O at 2.53 Å
Na ×2 at 0.5206 0.7500 0.0290; neighbours 6 F at 2.30–2.93 Å, 2 O at 2.97 Å
Mn ×2 at 0.0000 0.5000 0.0000; neighbours 4 F at 2.07–2.11 Å, 2 O at 2.16 Å
P ×2 at 0.0484 0.7500 0.6160; neighbours 3 O at 1.48–1.57 Å, 1 F at 1.58 Å
H ×2 at 0.0998 0.7500 0.3159; neighbours 1 O at 1.01 Å
O ×2 at 0.2025 0.7500 0.4639; neighbours 1 H at 1.01 Å, 1 P at 1.57 Å, 2 Na at 2.53 Å
O ×4 at 0.0844 0.9146 0.7320; neighbours 1 P at 1.48 Å, 1 Mn at 2.16 Å, 1 Na at 2.97 Å
F ×2 at 0.9420 0.7500 0.1019; neighbours 2 Mn at 2.11 Å, 1 Na at 2.30 Å
F ×2 at 0.7728 0.7500 0.4686; neighbours 1 P at 1.58 Å, 3 Na at 2.53–2.93 Å
F ×4 at 0.3705 0.9888 0.1642; neighbours 1 Mn at 2.07 Å, 3 Na at 2.21–2.60 Å
Volume 144.4 Å³ per formula unit, formation energy −2.578 eV/atom

### ZrTi2O
Space group Cmmm (No. 65), 8 atoms in the conventional cell
Cell: a = 4.657 Å, b = 8.371 Å, c = 3.023 Å
Zr ×2 at 0.0000 0.0000 0.5000; neighbours 2 O at 2.33 Å
Ti ×4 at 0.0000 0.3292 0.0000; neighbours 2 O at 2.08 Å, 3 Ti at 2.68–2.86 Å
O ×2 at 0.5000 0.0000 0.5000; neighbours 4 Ti at 2.08 Å, 2 Zr at 2.33 Å
Volume 58.9 Å³ per formula unit, formation energy −1.544 eV/atom

### BaGa2SiS6
Space group P1 (No. 1), 10 atoms in the conventional cell
Cell: a = 6.088 Å, b = 6.176 Å, c = 6.326 Å, α = 99.21 °, β = 103.79 °, γ = 98.07 °
Ba ×1 at 0.4708 0.4586 0.4433; neighbours 12 S at 3.38–3.98 Å
Ga ×1 at 0.9979 0.8459 0.2660; neighbours 4 S at 2.24–2.30 Å
Ga ×1 at 0.2635 0.9841 0.8588; neighbours 4 S at 2.25–2.31 Å
Si ×1 at 0.8450 0.2748 0.9957; neighbours 4 S at 2.11–2.13 Å
S ×1 at 0.0361 0.7119 0.5816; neighbours 2 Ga at 2.25 Å, 2 Ba at 3.42–3.47 Å
S ×1 at 0.5906 0.0493 0.7357; neighbours 1 Si at 2.12 Å, 1 Ga at 2.31 Å, 2 Ba at 3.42–3.70 Å
S ×1 at 0.7126 0.5769 0.0168; neighbours 1 Si at 2.13 Å, 1 Ga at 2.30 Å, 2 Ba at 3.49 Å
S ×1 at 0.8967 0.1902 0.3134; neighbours 1 Si at 2.12 Å, 1 Ga at 2.29 Å, 2 Ba at 3.45–3.49 Å
S ×1 at 0.3444 0.8982 0.1979; neighbours 2 Ga at 2.24 Å, 2 Ba at 3.43–3.46 Å
S ×1 at 0.1584 0.3262 0.9067; neighbours 1 Si at 2.11 Å, 1 Ga at 2.29 Å, 2 Ba at 3.38–3.98 Å
Volume 224.0 Å³ per formula unit, formation energy −1.273 eV/atom

### Na2YScP2SO12
Space group P1 (No. 1), 114 atoms in the conventional cell
Cell: a = 8.951 Å, b = 8.952 Å, c = 22.435 Å, α = 89.84 °, β = 89.84 °, γ = 60.10 °
Na: neighbours 6 to 8 O at 2.29–3.02 Å
Y: neighbours 6 O at 2.13–2.35 Å
Sc: neighbours 6 O at 1.98–2.22 Å
P: neighbours 4 O at 1.52–1.54 Å
S: neighbours 4 O at 1.46–1.48 Å
O: neighbours 0 to 1 S at 1.46–1.48 Å, 0 to 1 Sc at 1.98–2.22 Å, 0 to 1 P at 1.52–1.54 Å, 0 to 2 Na at 2.29–3.02 Å, 0 to 1 Y at 2.13–2.35 Å
Volume 259.7 Å³ per formula unit, formation energy −2.836 eV/atom

### SrSnO3
Space group Pnma (No. 62), 20 atoms in the conventional cell
Cell: a = 5.689 Å, b = 8.033 Å, c = 5.682 Å
Sr ×4 at 0.0263 0.2500 0.0052; neighbours 12 O at 2.51–3.31 Å
Sn ×4 at 0.0000 0.0000 0.5000; neighbours 6 O at 2.04 Å
O ×8 at 0.7824 0.4655 0.2173; neighbours 2 Sn at 2.04 Å, 4 Sr at 2.53–3.31 Å
O ×4 at 0.9874 0.2500 0.5657; neighbours 2 Sn at 2.04 Å, 4 Sr at 2.51–3.19 Å
Volume 64.9 Å³ per formula unit, formation energy −2.607 eV/atom

### K3Ce
Space group I4/mmm (No. 139), 8 atoms in the conventional cell
Cell: a = 5.899 Å, c = 13.113 Å
K ×4 at 0.5000 0.0000 0.7500; neighbours 8 K at 4.17–4.41 Å, 4 Ce at 4.41 Å
K ×2 at 0.0000 0.0000 0.5000; neighbours 4 Ce at 4.17 Å, 8 K at 4.41 Å
Ce ×2 at 0.0000 0.0000 0.0000; neighbours 12 K at 4.17–4.41 Å
Volume 228.2 Å³ per formula unit, formation energy 0.552 eV/atom
Same arrangement of atoms: Rb3Ac, K3Tb, Ca3Zn, Ti3Tl

### Pu2OsB6
Space group Pbam (No. 55), 36 atoms in the conventional cell
Cell: a = 9.314 Å, b = 11.446 Å, c = 3.604 Å
Pu ×4 at 0.3334 0.9083 0.0000; neighbours 14 B at 2.62–2.78 Å, 3 Os at 3.06–3.16 Å, 6 Pu at 3.54–3.75 Å
Pu ×4 at 0.9525 0.8874 0.0000; neighbours 12 B at 2.64–2.68 Å, 8 Pu at 2.73–4.52 Å, 2 Os at 2.97 Å
B ×4 at 0.5517 0.9318 0.5000; neighbours 3 B at 1.79–1.84 Å, 2 Os at 2.36 Å, 4 Pu at 2.73–2.78 Å
B ×4 at 0.7439 0.9230 0.5000; neighbours 3 B at 1.71–1.80 Å, 2 Os at 2.34 Å, 4 Pu at 2.68–2.74 Å
B ×4 at 0.7999 0.7728 0.5000; neighbours 3 B at 1.75–1.86 Å, 2 Os at 2.38 Å, 4 Pu at 2.64–2.76 Å
B ×4 at 0.6426 0.6884 0.5000; neighbours 3 B at 1.71–1.80 Å, 2 Os at 2.35 Å, 4 Pu at 2.67–2.76 Å
B ×4 at 0.9875 0.7171 0.5000; neighbours 3 B at 1.80–1.86 Å, 2 Os at 2.36 Å, 4 Pu at 2.67–2.71 Å
B ×4 at 0.6396 0.5390 0.5000; neighbours 2 B at 1.71 Å, 6 Pu at 2.62–2.64 Å
Os ×4 at 0.6436 0.8208 0.0000; neighbours 10 B at 2.34–2.38 Å, 5 Pu at 2.97–3.16 Å
Volume 96.0 Å³ per formula unit, formation energy −0.578 eV/atom